Crystal structures of K2PtS6 (computed, ±6 kJ/mol)

1) P-1, 206.7 Å³ per formula unit, relative energy 0.1 kJ/mol; a = 5.724 Å, b = 6.150 Å, c = 6.311 Å, α = 72.5 °, β = 77.2 °, γ = 86.6 °
   K (0.554, 0.296, 0.310): 10 S at 3.20–3.75 Å
   Pt (0.000, 0.000, 0.000): 6 S at 2.37 Å
   S (0.399, 0.136, 0.923): 1 S at 2.09 Å, 1 Pt at 2.37 Å, 4 K at 3.20–3.61 Å
   S (0.995, 0.819, 0.391): 1 S at 2.08 Å, 1 Pt at 2.38 Å, 3 K at 3.28–3.75 Å
   S (0.062, 0.609, 0.180): 1 S at 2.08 Å, 1 Pt at 2.38 Å, 3 K at 3.29–3.42 Å
2) P-1, 237.6 Å³ per formula unit, relative energy 0.0 kJ/mol; a = 5.367 Å, b = 6.350 Å, c = 7.634 Å, α = 102.4 °, β = 108.5 °, γ = 94.9 °
   K (0.787, 0.673, 0.275): 8 S at 3.16–3.97 Å
   Pt (0.000, 0.000, 0.000): 4 S at 2.31 Å
   S (0.188, 0.363, 0.154): 1 S at 2.11 Å, 1 Pt at 2.32 Å, 3 K at 3.25–3.36 Å
   S (0.534, 0.723, 0.618): 2 S at 2.09 Å, 3 K at 3.28–3.97 Å
   S (0.316, 0.942, 0.265): 1 S at 2.09 Å, 1 Pt at 2.31 Å, 2 K at 3.16–3.22 Å


Crystal structures of K2PtN4O10 (±3 kcal/mol)

1) P-1, 252.1 Å³ per formula unit, energy above the lowest 81.6 kcal/mol
   K: 8 O at 2.59–3.12 Å
   Pt: 2 O at 2.03 Å, 2 N at 2.04 Å
   N: 1 to 3 O at 1.17–1.30 Å, 0 to 1 Pt at 2.04 Å
   O: 0 to 1 N at 1.17–1.30 Å, 0 to 1 Pt at 2.03 Å, 1 to 2 K at 2.59–3.12 Å, 0 to 1 O at 1.34 Å
2) P-1, 267.5 Å³ per formula unit, energy above the lowest 0.0 kcal/mol
   K: 10 O at 2.69–3.27 Å
   Pt: 4 N at 2.02 Å
   N: 2 O at 1.23 Å, 1 Pt at 2.02 Å
   O: 0 to 1 N at 1.23 Å, 2 K at 2.69–3.27 Å, 0 to 1 O at 1.21 Å